# Relaxed crystal structures (computed, ±0.03 eV/atom)

LiCa2Nb3O10
Space group P2_1/c (No. 14), 64 atoms in the conventional cell
Cell: a = 5.431 Å, b = 5.451 Å, c = 27.991 Å, β = 90.25 °
Li ×4 at 0.4996 0.7494 0.4977; neighbours 4 O at 1.95–2.02 Å
Ca ×4 at 0.7639 0.9940 0.3278; neighbours 10 O at 2.44–3.03 Å
Ca ×4 at 0.2363 0.5156 0.3289; neighbours 10 O at 2.37–3.13 Å
Nb ×4 at 0.7441 0.9974 0.5993; neighbours 6 O at 1.77–2.37 Å
Nb ×4 at 0.7484 0.5198 0.2495; neighbours 6 O at 1.92–2.10 Å
Nb ×4 at 0.2577 0.5023 0.5995; neighbours 6 O at 1.77–2.33 Å
O ×4 at 0.6815 0.9811 0.5374; neighbours 1 Nb at 1.77 Å, 2 Li at 1.95–2.02 Å
O ×4 at 0.7720 0.5433 0.3178; neighbours 2 Nb at 1.92–2.33 Å, 4 Ca at 2.47–3.01 Å
O ×4 at 0.9234 0.6763 0.7425; neighbours 2 Nb at 1.92–2.09 Å, 2 Ca at 2.41–2.71 Å
O ×4 at 0.9957 0.2454 0.3849; neighbours 2 Nb at 1.98 Å, 2 Ca at 2.45–2.52 Å
O ×4 at 0.9948 0.2568 0.6046; neighbours 2 Nb at 1.96 Å, 2 Ca at 2.57–2.67 Å
O ×4 at 0.2105 0.9456 0.3172; neighbours 2 Nb at 1.92–2.37 Å, 4 Ca at 2.37–3.13 Å
O ×4 at 0.3214 0.5181 0.5377; neighbours 1 Nb at 1.77 Å, 2 Li at 1.95–2.01 Å
O ×4 at 0.4334 0.6821 0.2427; neighbours 2 Nb at 1.93–2.10 Å, 2 Ca at 2.46–2.80 Å
O ×4 at 0.4951 0.2522 0.3758; neighbours 2 Nb at 2.01 Å, 2 Ca at 2.40–2.44 Å
O ×4 at 0.4955 0.2445 0.6172; neighbours 2 Nb at 1.97 Å, 2 Ca at 2.46 Å
Volume 207.1 Å³ per formula unit, formation energy -3.044 eV/atom

Li4CaNiO4
Space group Pbca (No. 61), 80 atoms in the conventional cell
Cell: a = 4.937 Å, b = 17.752 Å, c = 9.140 Å
Li ×8 at 0.6898 0.0883 0.8521; neighbours 4 O at 1.87–2.02 Å
Li ×8 at 0.5875 0.2122 0.9529; neighbours 4 O at 1.94–2.23 Å
Li ×8 at 0.9990 0.1783 0.8294; neighbours 4 O at 1.91–2.16 Å
Li ×8 at 0.2136 0.3080 0.8120; neighbours 3 O at 1.88–1.90 Å
Ca ×8 at 0.2394 0.9849 0.8775; neighbours 6 O at 2.29–2.56 Å
Ni ×8 at 0.7295 0.3742 0.9479; neighbours 4 O at 1.96–2.00 Å
O ×8 at 0.3336 0.3668 0.9707; neighbours 4 Li at 1.88–2.16 Å, 1 Ni at 1.97 Å, 1 Ca at 2.29 Å
O ×8 at 0.7625 0.4800 0.8760; neighbours 1 Li at 1.95 Å, 1 Ni at 2.00 Å, 4 Ca at 2.32–2.48 Å
O ×8 at 0.8596 0.2780 0.8684; neighbours 5 Li at 1.88–1.99 Å, 1 Ni at 1.96 Å
O ×8 at 0.3351 0.1255 0.8412; neighbours 5 Li at 1.87–2.23 Å, 1 Ni at 2.00 Å, 1 Ca at 2.56 Å
Volume 100.1 Å³ per formula unit, formation energy -2.048 eV/atom